Relaxed crystal structures (calculated, from a machine-learned potential, ±0.05 eV/atom)

### PmSmGa2
Space group Fm-3m (No. 225), 16 atoms in the conventional cell
Cell: a = 7.199 Å
Pm ×4 at 0.0000 0.0000 0.5000; neighbours 8 Ga at 3.12 Å, 6 Sm at 3.60 Å
Sm ×4 at 0.0000 0.0000 0.0000; neighbours 8 Ga at 3.12 Å, 6 Pm at 3.60 Å
Ga ×8 at 0.7500 0.7500 0.2500; neighbours 4 Sm at 3.12 Å, 4 Pm at 3.12 Å
Volume 93.3 Å³ per formula unit, formation energy -0.663 eV/atom
Same arrangement of atoms: MgYHg2, YErZn2, Li2AgBi, YTmAl2

---

### Pr9Ga4
Space group I4/m (No. 87), 26 atoms in the conventional cell
Cell: a = 11.978 Å, c = 5.068 Å
Pr ×2 at 0.0000 0.0000 0.5000; neighbours 4 Ga at 3.08 Å, 14 Pr at 3.62–5.07 Å
Pr ×8 at 0.5967 0.1278 0.0000; neighbours 4 Ga at 3.02–3.50 Å, 13 Pr at 3.36–5.07 Å
Pr ×8 at 0.3934 0.6882 0.5000; neighbours 5 Ga at 3.08–3.68 Å, 13 Pr at 3.36–5.07 Å
Ga ×8 at 0.2312 0.8876 0.5000; neighbours 10 Pr at 3.02–3.68 Å
Volume 363.6 Å³ per formula unit, formation energy -0.440 eV/atom

---

### PrGa6
Space group P4/nbm (No. 125), 14 atoms in the conventional cell, origin choice 2
Cell: a = 5.953 Å, c = 7.606 Å
Pr ×2 at 0.2500 0.7500 0.0000; neighbours 16 Ga at 3.11–3.73 Å, 4 Pr at 4.21 Å
Ga ×4 at 0.2500 0.2500 0.1611; neighbours 5 Ga at 2.45–2.60 Å, 4 Pr at 3.22 Å
Ga ×8 at 0.5606 0.4394 0.3505; neighbours 3 Ga at 2.49–2.60 Å, 2 Pr at 3.11–3.73 Å
Volume 134.8 Å³ per formula unit, formation energy -0.433 eV/atom
Same arrangement of atoms: CeGa6, LaGa6, NdGa6, SmGa6